## Relaxed crystal structures (computed, machine-learned potential, ±5 kJ/mol per atom)

MgScTl
Space group F-43m (No. 216), 12 atoms in the conventional cell
Cell: a = 6.823 Å
Mg ×4 at 0.0000 0.0000 0.0000; neighbours 4 Sc at 2.95 Å, 6 Tl at 3.41 Å
Sc ×4 at 0.7500 0.7500 0.7500; neighbours 4 Tl at 2.95 Å, 4 Mg at 2.95 Å
Tl ×4 at 0.5000 0.5000 0.5000; neighbours 4 Sc at 2.95 Å, 6 Mg at 3.41 Å
Volume 79.4 Å³ per formula unit, formation energy 64 kJ/mol

Nd5Fe2B6
Space group R-3m (No. 166), 39 atoms in the conventional cell
Cell: a = 5.420 Å, c = 24.073 Å
Nd ×6 at 0.3333 0.6667 0.2502; neighbours 6 B at 2.70 Å, 8 Nd at 3.13–4.02 Å, 3 Fe at 3.24 Å
Nd ×6 at 0.6667 0.3333 0.0823; neighbours 6 B at 2.72 Å, 7 Nd at 3.13–3.98 Å, 4 Fe at 3.19–3.25 Å
Nd ×3 at 0.6667 0.3333 0.3333; neighbours 2 Fe at 2.85 Å, 12 Nd at 3.70 Å
Fe ×6 at 0.6667 0.3333 0.2149; neighbours 6 B at 2.15 Å, 8 Nd at 2.85–3.25 Å
B ×18 at 0.6659 0.6667 0.1667; neighbours 3 B at 1.80 Å, 2 Fe at 2.15 Å, 4 Nd at 2.70–2.72 Å
Volume 204.2 Å³ per formula unit, formation energy -544 kJ/mol

MgMoW2Te2Se2S2
Space group P1 (No. 1), 10 atoms in the conventional cell
Cell: a = 3.319 Å, b = 3.319 Å, c = 32.499 Å, α = 90.65 °, β = 92.16 °, γ = 120.00 °
Mg ×1 at 0.4531 0.2753 0.7592; neighbours 1 S at 2.64 Å, 1 Se at 2.91 Å
Te ×1 at 0.6331 0.8325 0.4870; neighbours 3 W at 2.69 Å
Te ×1 at 0.5673 0.7866 0.3709; neighbours 3 W at 2.69 Å
Mo ×1 at 0.7136 0.8920 0.6314; neighbours 6 S at 2.43 Å
W ×1 at 0.2018 0.6601 0.8999; neighbours 6 Se at 2.53 Å
W ×1 at 0.2668 0.1428 0.4288; neighbours 6 Te at 2.69 Å, 6 W at 3.32 Å
Se ×1 at 0.5641 0.3469 0.9509; neighbours 3 W at 2.53 Å
Se ×1 at 0.5061 0.3065 0.8487; neighbours 3 W at 2.54 Å, 1 Mg at 2.91 Å
S ×1 at 0.3541 0.2071 0.5851; neighbours 3 Mo at 2.43 Å
S ×1 at 0.4066 0.2437 0.6777; neighbours 3 Mo at 2.44 Å, 1 Mg at 2.64 Å
Volume 309.7 Å³ per formula unit, formation energy -415 kJ/mol


## Relaxed crystal structures (±0.05 eV/atom)

### Na5LiMn2C2P2O14
Space group P1 (No. 1), 26 atoms in the conventional cell
Cell: a = 5.078 Å, b = 6.664 Å, c = 8.842 Å, α = 88.84 °, β = 89.80 °, γ = 89.99 °
Na ×1 at 0.2454 0.2319 0.0833; neighbours 6 O at 2.30–2.64 Å
Na ×1 at 0.7485 0.5040 0.2527; neighbours 7 O at 2.35–2.71 Å
Na ×1 at 0.2449 0.5010 0.7432; neighbours 7 O at 2.25–2.81 Å
Na ×1 at 0.2462 0.9972 0.7419; neighbours 7 O at 2.26–2.81 Å
Na ×1 at 0.7570 0.7619 0.9184; neighbours 6 O at 2.29–2.68 Å
Li ×1 at 0.7895 0.0305 0.2834; neighbours 4 O at 2.03–2.16 Å
Mn ×1 at 0.2216 0.7558 0.3565; neighbours 6 O at 2.08–2.29 Å
Mn ×1 at 0.7756 0.2485 0.6386; neighbours 6 O at 2.12–2.34 Å
P ×1 at 0.2963 0.2484 0.4096; neighbours 4 O at 1.53–1.55 Å
P ×1 at 0.6956 0.7542 0.5834; neighbours 4 O at 1.54 Å
C ×1 at 0.2625 0.7518 0.0590; neighbours 3 O at 1.28 Å
C ×1 at 0.7418 0.2371 0.9454; neighbours 3 O at 1.28 Å
O ×1 at 0.7263 0.2292 0.0904; neighbours 1 C at 1.28 Å, 1 Li at 2.16 Å, 3 Na at 2.35–2.64 Å
O ×1 at 0.0339 0.7499 0.1219; neighbours 1 C at 1.29 Å, 1 Mn at 2.29 Å, 2 Na at 2.29–2.46 Å
O ×1 at 0.4685 0.7633 0.1427; neighbours 1 C at 1.29 Å, 1 Mn at 2.26 Å, 2 Na at 2.43–2.46 Å
O ×1 at 0.1788 0.0732 0.3217; neighbours 1 P at 1.54 Å, 1 Li at 2.03 Å, 1 Mn at 2.14 Å, 1 Na at 2.36 Å
O ×1 at 0.2338 0.4395 0.3169; neighbours 1 P at 1.53 Å, 1 Mn at 2.14 Å, 3 Na at 2.51–2.71 Å
O ×1 at 0.5993 0.2240 0.4211; neighbours 1 P at 1.55 Å, 1 Li at 2.03 Å, 1 Mn at 2.13 Å, 1 Na at 2.48 Å
O ×1 at 0.8124 0.7648 0.4229; neighbours 1 P at 1.54 Å, 1 Li at 2.14 Å, 1 Mn at 2.16 Å, 1 Na at 2.35 Å
O ×1 at 0.1833 0.2555 0.5703; neighbours 1 P at 1.53 Å, 1 Mn at 2.15 Å, 2 Na at 2.28 Å
O ×1 at 0.3928 0.7561 0.5701; neighbours 1 P at 1.54 Å, 1 Mn at 2.08 Å, 2 Na at 2.35–2.38 Å
O ×1 at 0.7794 0.5631 0.6712; neighbours 1 P at 1.54 Å, 1 Mn at 2.12 Å, 3 Na at 2.48–2.81 Å
O ×1 at 0.7829 0.9325 0.6791; neighbours 1 P at 1.54 Å, 1 Mn at 2.13 Å, 3 Na at 2.38–2.81 Å
O ×1 at 0.5320 0.2421 0.8636; neighbours 1 C at 1.29 Å, 1 Mn at 2.34 Å, 3 Na at 2.42–2.48 Å
O ×1 at 0.9671 0.2403 0.8782; neighbours 1 C at 1.29 Å, 3 Na at 2.30–2.52 Å, 1 Mn at 2.33 Å
O ×1 at 0.2846 0.7440 0.9147; neighbours 1 C at 1.28 Å, 4 Na at 2.25–2.68 Å
Volume 299.1 Å³ per formula unit, formation energy -2.295 eV/atom

### La3BN2O3
Space group Pnma (No. 62), 36 atoms in the conventional cell
Cell: a = 12.678 Å, b = 3.679 Å, c = 10.985 Å
La ×4 at 0.3845 0.2500 0.9165; neighbours 4 O at 2.38–2.64 Å, 4 N at 2.69–2.73 Å
La ×4 at 0.6266 0.2500 0.7740; neighbours 5 O at 2.39–2.85 Å, 3 N at 2.52–2.64 Å
La ×4 at 0.3846 0.7500 0.6090; neighbours 5 O at 2.29–2.78 Å, 3 N at 2.61–2.79 Å
B ×4 at 0.7100 0.7500 0.5821; neighbours 1 O at 1.44 Å, 2 N at 1.45 Å
N ×4 at 0.7327 0.2500 0.9677; neighbours 1 B at 1.45 Å, 5 La at 2.52–2.79 Å
N ×4 at 0.7620 0.7500 0.7005; neighbours 1 B at 1.46 Å, 5 La at 2.61–2.73 Å
O ×4 at 0.4675 0.2500 0.1104; neighbours 5 La at 2.38–2.64 Å
O ×4 at 0.4467 0.2500 0.7100; neighbours 4 La at 2.29–2.40 Å
O ×4 at 0.5965 0.7500 0.5791; neighbours 1 B at 1.44 Å, 5 La at 2.71–2.85 Å
Volume 128.1 Å³ per formula unit, formation energy -2.714 eV/atom

### Dy2B36Si9C
Space group Cm (No. 8), 96 atoms in the conventional cell
Cell: a = 12.435 Å, b = 10.070 Å, c = 7.966 Å, β = 105.37 °
Dy ×4 at 0.2501 0.7508 0.5006; neighbours 12 B at 2.75–2.94 Å, 6 Si at 2.85–3.33 Å
Si ×4 at 0.4618 0.8057 0.7459; neighbours 3 B at 2.01–2.09 Å, 1 Si at 2.36 Å, 1 Dy at 2.89 Å
Si ×2 at 0.2634 0.0000 0.3369; neighbours 3 B at 2.04–2.10 Å, 1 Si at 2.39 Å, 2 Dy at 2.85 Å
Si ×4 at 0.5394 0.1930 0.2543; neighbours 3 B at 2.00–2.07 Å, 1 Si at 2.36 Å, 1 Dy at 2.89 Å
Si ×2 at 0.7360 0.0000 0.6594; neighbours 3 B at 2.02–2.09 Å, 1 Si at 2.38 Å, 2 Dy at 2.85 Å
Si ×2 at 0.4276 0.0000 0.5741; neighbours 4 Si at 2.34–2.39 Å, 2 Dy at 3.29 Å
Si ×2 at 0.5687 0.0000 0.4288; neighbours 4 Si at 2.34–2.38 Å, 2 Dy at 3.33 Å
Si ×2 at 0.0450 0.0000 0.9568; neighbours 1 C at 1.82 Å, 3 B at 1.94 Å
B ×4 at 0.6600 0.7858 0.1264; neighbours 5 B at 1.75–1.81 Å, 1 Si at 2.04 Å, 1 Dy at 2.92 Å
B ×2 at 0.8742 0.0000 0.5557; neighbours 5 B at 1.75–1.82 Å, 1 Si at 2.09 Å, 2 Dy at 2.93 Å
B ×4 at 0.3431 0.2210 0.8770; neighbours 5 B at 1.77–1.86 Å, 1 Si at 2.04 Å, 1 Dy at 2.93 Å
B ×2 at 0.1220 0.0000 0.4339; neighbours 5 B at 1.80–1.86 Å, 1 Si at 2.10 Å, 2 Dy at 2.94 Å
B ×4 at 0.2885 0.0864 0.9800; neighbours 6 B at 1.74–1.83 Å
B ×4 at 0.1968 0.8218 0.8027; neighbours 6 B at 1.78–1.82 Å, 1 Dy at 2.75 Å
B ×4 at 0.1079 0.0903 0.6251; neighbours 6 B at 1.78–1.82 Å, 1 Dy at 2.76 Å
B ×4 at 0.7125 0.9164 0.0233; neighbours 6 B at 1.68–1.82 Å
B ×4 at 0.8036 0.1748 0.2003; neighbours 6 B at 1.72–1.82 Å, 1 Dy at 2.76 Å
B ×4 at 0.8891 0.9099 0.3713; neighbours 6 B at 1.72–1.82 Å, 1 Dy at 2.76 Å
B ×4 at 0.1516 0.1452 0.9939; neighbours 5 B at 1.74–1.83 Å, 1 Si at 1.94 Å
B ×2 at 0.0059 0.0000 0.7045; neighbours 5 B at 1.75–1.81 Å, 1 Si at 1.94 Å
B ×4 at 0.8531 0.8708 0.0172; neighbours 1 C at 1.62 Å, 5 B at 1.78–1.86 Å
B ×2 at 0.9827 0.0000 0.2743; neighbours 1 C at 1.61 Å, 5 B at 1.80–1.86 Å
B ×4 at 0.2647 0.1569 0.1761; neighbours 5 B at 1.74–1.81 Å, 1 Si at 2.04 Å, 1 Dy at 2.80 Å
B ×4 at 0.6201 0.1995 0.8940; neighbours 5 B at 1.75–1.82 Å, 1 Si at 2.01 Å
B ×4 at 0.4644 0.6453 0.5811; neighbours 5 B at 1.76–1.82 Å, 1 Si at 2.09 Å, 1 Dy at 2.78 Å
B ×4 at 0.7396 0.8486 0.8280; neighbours 5 B at 1.77–1.81 Å, 1 Si at 2.02 Å, 1 Dy at 2.83 Å
B ×4 at 0.3826 0.7934 0.1070; neighbours 5 B at 1.77–1.82 Å, 1 Si at 2.00 Å
B ×4 at 0.5330 0.3561 0.4094; neighbours 5 B at 1.79–1.82 Å, 1 Si at 2.07 Å, 1 Dy at 2.81 Å
C ×2 at 0.9332 0.0000 0.0655; neighbours 3 B at 1.61 Å, 1 Si at 1.82 Å
Volume 480.9 Å³ per formula unit, formation energy -0.215 eV/atom

### TlCrS2O8
Space group P-3 (No. 147), 12 atoms in the conventional cell
Cell: a = 4.753 Å, c = 8.297 Å
Tl ×1 at 0.0000 0.0000 0.0000; neighbours 6 O at 2.93 Å
Cr ×1 at 0.0000 0.0000 0.5000; neighbours 6 O at 1.96 Å
S ×2 at 0.6667 0.3333 0.2991; neighbours 4 O at 1.45–1.48 Å
O ×6 at 0.9404 0.2976 0.3589; neighbours 1 S at 1.48 Å, 1 Cr at 1.96 Å
O ×2 at 0.6667 0.3333 0.1246; neighbours 1 S at 1.45 Å, 3 Tl at 2.93 Å
Volume 162.3 Å³ per formula unit, formation energy -1.705 eV/atom

### Tm6FeBi2
Space group P-62m (No. 189), 9 atoms in the conventional cell
Cell: a = 8.105 Å, c = 4.123 Å
Tm ×3 at 0.2336 0.0000 0.5000; neighbours 2 Fe at 2.80 Å, 2 Bi at 3.18 Å, 10 Tm at 3.28–4.12 Å
Tm ×3 at 0.6101 0.0000 0.0000; neighbours 1 Fe at 3.16 Å, 4 Bi at 3.24 Å, 12 Tm at 3.44–4.34 Å
Fe ×1 at 0.0000 0.0000 0.0000; neighbours 9 Tm at 2.80–3.16 Å
Bi ×2 at 0.3333 0.6667 0.5000; neighbours 9 Tm at 3.18–3.24 Å
Volume 234.5 Å³ per formula unit, formation energy -0.523 eV/atom

### Li4Co2MnO7
Space group P1 (No. 1), 28 atoms in the conventional cell
Cell: a = 5.710 Å, b = 6.335 Å, c = 7.417 Å, α = 114.71 °, β = 100.85 °, γ = 103.98 °
Li ×1 at 0.7826 0.2918 0.8540; neighbours 6 O at 2.03–2.11 Å
Li ×1 at 0.0672 0.5668 0.7016; neighbours 6 O at 2.05–2.15 Å
Li ×1 at 0.3630 0.8453 0.5713; neighbours 6 O at 2.02–2.16 Å
Li ×1 at 0.6401 0.1588 0.4374; neighbours 6 O at 2.02–2.17 Å
Li ×1 at 0.9335 0.4382 0.2953; neighbours 6 O at 1.96–2.14 Å
Li ×1 at 0.2141 0.7151 0.1469; neighbours 6 O at 2.00–2.10 Å
Li ×1 at 0.5002 0.9853 0.9931; neighbours 6 O at 2.04–2.15 Å
Li ×1 at 0.5696 0.5695 0.7069; neighbours 6 O at 1.98–2.06 Å
Mn ×1 at 0.9923 0.9919 0.9970; neighbours 6 O at 1.85–1.95 Å
Mn ×1 at 0.2914 0.2927 0.8553; neighbours 6 O at 1.84–1.98 Å
Co ×1 at 0.8561 0.8548 0.5717; neighbours 6 O at 1.88–1.96 Å
Co ×1 at 0.1443 0.1458 0.4301; neighbours 6 O at 1.89–1.94 Å
Co ×1 at 0.4303 0.4297 0.2887; neighbours 6 O at 1.88–1.96 Å
Co ×1 at 0.7138 0.7141 0.1428; neighbours 6 O at 1.90 Å
O ×1 at 0.1211 0.3403 0.0663; neighbours 1 Co at 1.95 Å, 2 Mn at 1.95 Å, 3 Li at 2.09–2.13 Å
O ×1 at 0.3978 0.6261 0.9356; neighbours 1 Mn at 1.84 Å, 1 Co at 1.92 Å, 4 Li at 2.01–2.14 Å
O ×1 at 0.7061 0.9345 0.7924; neighbours 1 Mn at 1.85 Å, 1 Co at 1.93 Å, 4 Li at 2.02–2.08 Å
O ×1 at 0.9828 0.2050 0.6421; neighbours 1 Mn at 1.91 Å, 2 Co at 1.92–1.96 Å, 3 Li at 2.05–2.11 Å
O ×1 at 0.2535 0.4800 0.4845; neighbours 2 Co at 1.88 Å, 4 Li at 1.97–2.05 Å
O ×1 at 0.5556 0.7709 0.3561; neighbours 3 Co at 1.90–1.92 Å, 3 Li at 2.06–2.17 Å
O ×1 at 0.8356 0.0560 0.2094; neighbours 1 Mn at 1.90 Å, 2 Co at 1.91–1.94 Å, 3 Li at 2.07–2.16 Å
O ×1 at 0.4380 0.2090 0.6451; neighbours 1 Mn at 1.85 Å, 1 Co at 1.91 Å, 4 Li at 2.04–2.06 Å
O ×1 at 0.7407 0.5134 0.4912; neighbours 2 Co at 1.88 Å, 4 Li at 1.96–2.05 Å
O ×1 at 0.0159 0.8023 0.3606; neighbours 3 Co at 1.90–1.92 Å, 3 Li at 2.06–2.16 Å
O ×1 at 0.3059 0.0858 0.2181; neighbours 2 Co at 1.92 Å, 1 Mn at 1.95 Å, 3 Li at 2.07–2.14 Å
O ×1 at 0.5902 0.3695 0.0697; neighbours 1 Mn at 1.90 Å, 2 Co at 1.92–1.96 Å, 3 Li at 2.07–2.15 Å
O ×1 at 0.8940 0.6661 0.9442; neighbours 1 Mn at 1.85 Å, 1 Co at 1.91 Å, 4 Li at 2.00–2.15 Å
O ×1 at 0.1645 0.9413 0.7928; neighbours 2 Mn at 1.92–1.98 Å, 1 Co at 1.95 Å, 3 Li at 2.07–2.13 Å
Volume 111.7 Å³ per formula unit, formation energy -1.932 eV/atom